Relaxed crystal structure (computed, ±0.05 eV/atom)

### NdPtSi
Space group I4_1md (No. 109), 12 atoms in the conventional cell
Cell: a = 4.158 Å, c = 14.361 Å
Nd ×4 at 0.5000 0.5000 0.2500; neighbours 6 Pt at 3.14–3.19 Å, 6 Si at 3.17–3.19 Å, 8 Nd at 4.15 Å
Si ×4 at 0.0000 0.0000 0.3317; neighbours 3 Pt at 2.39 Å, 6 Nd at 3.17–3.19 Å
Pt ×4 at 0.0000 0.0000 0.1643; neighbours 3 Si at 2.39 Å, 6 Nd at 3.14–3.19 Å
Volume 62.1 Å³ per formula unit, formation energy -1.151 eV/atom
Same arrangement of atoms: CeGaGe, CeIrP, LaAlGe, ThIrSi